Crystal structures (computed, ±0.03 eV/atom)

### LiAlSiO5
Space group Pna2_1 (No. 33), 32 atoms in the conventional cell
Cell: a = 10.417 Å, b = 8.078 Å, c = 4.989 Å
Li ×4 at 0.7973 0.1959 0.7439; neighbours 4 O at 1.90–2.21 Å
Al ×4 at 0.8433 0.5831 0.7513; neighbours 4 O at 1.73–1.76 Å
Si ×4 at 0.6426 0.8730 0.7524; neighbours 4 O at 1.60–1.63 Å
O ×4 at 0.9939 0.6656 0.8069; neighbours 1 Si at 1.60 Å, 1 Al at 1.73 Å
O ×4 at 0.7258 0.7188 0.8662; neighbours 1 Si at 1.62 Å, 1 Al at 1.74 Å, 1 Li at 1.91 Å
O ×4 at 0.8136 0.5403 0.4117; neighbours 1 Si at 1.63 Å, 1 Al at 1.76 Å, 1 Li at 1.90 Å
O ×4 at 0.8272 0.3977 0.9352; neighbours 1 Si at 1.63 Å, 1 Al at 1.76 Å, 1 Li at 1.91 Å
O ×4 at 0.4979 0.6266 0.2248; neighbours 1 Li at 2.21 Å
Volume 104.9 Å³ per formula unit, formation energy -2.458 eV/atom

---

### Li3Cr3FeO8
Space group C2/m (No. 12), 30 atoms in the conventional cell
Cell: a = 10.049 Å, b = 5.796 Å, c = 5.814 Å, β = 124.62 °
Li ×4 at 0.2500 0.7500 0.5000; neighbours 6 O at 2.12–2.15 Å
Li ×2 at 0.0000 0.5000 0.5000; neighbours 6 O at 2.10–2.14 Å
Cr ×2 at 0.0000 0.5000 0.0000; neighbours 6 O at 1.90–1.94 Å
Cr ×4 at 0.2500 0.7500 0.0000; neighbours 6 O at 1.99 Å
Fe ×2 at 0.0000 0.0000 0.0000; neighbours 6 O at 2.00–2.02 Å
O ×4 at 0.2340 0.5000 0.2177; neighbours 3 Cr at 1.94–1.99 Å, 2 Li at 2.13 Å
O ×8 at 0.0094 0.2645 0.7831; neighbours 2 Cr at 1.90–1.99 Å, 1 Fe at 2.02 Å, 2 Li at 2.10–2.15 Å
O ×4 at 0.2581 0.5000 0.7745; neighbours 2 Cr at 1.99 Å, 1 Fe at 2.00 Å, 3 Li at 2.12–2.14 Å
Volume 139.3 Å³ per formula unit, formation energy -2.182 eV/atom

---

### BaCo2NdO6
Space group P4/mmm (No. 123), 10 atoms in the conventional cell
Cell: a = 3.870 Å, c = 7.522 Å
Ba ×1 at 0.0000 0.0000 0.5000; neighbours 12 O at 2.74–2.83 Å
Nd ×1 at 0.0000 0.0000 0.0000; neighbours 12 O at 2.57–2.74 Å
Co ×2 at 0.5000 0.5000 0.7514; neighbours 6 O at 1.87–1.94 Å
O ×1 at 0.5000 0.5000 0.0000; neighbours 2 Co at 1.87 Å, 4 Nd at 2.74 Å
O ×1 at 0.5000 0.5000 0.5000; neighbours 2 Co at 1.89 Å, 4 Ba at 2.74 Å
O ×4 at 0.0000 0.5000 0.7744; neighbours 2 Co at 1.94 Å, 2 Nd at 2.57 Å, 2 Ba at 2.83 Å
Volume 112.7 Å³ per formula unit, formation energy -2.201 eV/atom

---

### Cs3LaCl6
Space group C2/c (No. 15), 80 atoms in the conventional cell
Cell: a = 27.073 Å, b = 8.213 Å, c = 13.010 Å, β = 99.17 °
Cs ×8 at 0.6603 0.3210 0.7977; neighbours 8 Cl at 3.35–3.70 Å
Cs ×8 at 0.6549 0.1857 0.1445; neighbours 8 Cl at 3.36–3.71 Å
Cs ×8 at 0.9511 0.2997 0.5784; neighbours 10 Cl at 3.52–4.47 Å
La ×4 at 0.0000 0.1995 0.2500; neighbours 6 Cl at 2.75–2.79 Å
La ×4 at 0.7500 0.2500 0.5000; neighbours 6 Cl at 2.78 Å
Cl ×8 at 0.6725 0.9589 0.9181; neighbours 1 La at 2.79 Å, 4 Cs at 3.35–3.71 Å
Cl ×8 at 0.9400 0.9444 0.2968; neighbours 1 La at 2.78 Å, 4 Cs at 3.40–3.72 Å
Cl ×8 at 0.7505 0.6086 0.8053; neighbours 1 La at 2.79 Å, 4 Cs at 3.39–3.50 Å
Cl ×8 at 0.8286 0.9518 0.9694; neighbours 1 La at 2.78 Å, 4 Cs at 3.39–3.97 Å
Cl ×8 at 0.5570 0.2573 0.9425; neighbours 1 La at 2.75 Å, 5 Cs at 3.47–4.47 Å
Cl ×8 at 0.9396 0.5618 0.8193; neighbours 1 La at 2.79 Å, 5 Cs at 3.36–3.86 Å
Volume 357.0 Å³ per formula unit, formation energy -2.516 eV/atom